## Isostructural Rb2MVF6, M = Li, Na and Cs, Fm-3m (No. 225) (computed, machine-learned potential, ±3 kJ/mol per atom)

compound  a (Å)  formation energy (kJ/mol)
Rb2LiVF6  8.154  -3087
Rb2NaVF6  8.397  -3085
Rb2CsVF6  9.309  -2966

* * *

## Isostructural Rb3M, M = Na, K and Cs, P6_3/mmc (No. 194) (±1.2 kcal/mol per atom)

compound  a (Å)   c (Å)  volume per formula unit (Å³)  M–Rb distance (Å)  energy of formation (kcal/mol)
Rb3Na     9.378   7.491  285.2                         4.57               2
Rb3K      9.761   7.984  329.5                         4.87               0
Rb3Cs     10.090  8.235  363.0                         5.05               0

* * *

## Isostructural RbMg14E, E = Fe, Co, Cu and Zn, Amm2 (No. 38)

- RbMg14Fe: a 10.483 Å, b 6.390 Å, c 11.393 Å, volume per formula unit 381.6 Å³, E–Mg distance 2.85 Å, formation energy from the elements 82 kcal/mol
- RbMg14Co: a 10.470 Å, b 6.341 Å, c 11.400 Å, volume per formula unit 378.4 Å³, E–Mg distance 2.70 Å, formation energy from the elements 76 kcal/mol
- RbMg14Cu: a 10.522 Å, b 6.330 Å, c 11.502 Å, volume per formula unit 383.0 Å³, E–Mg distance 2.76 Å, formation energy from the elements 58 kcal/mol
- RbMg14Zn: a 10.568 Å, b 6.437 Å, c 11.449 Å, volume per formula unit 389.4 Å³, E–Mg distance 2.93 Å, formation energy from the elements 50 kcal/mol

* * *

## Isostructural RSbO2, R = Na, K and Rb, C2/c (No. 15) (±0.03 eV/atom)

| compound | a (Å) | b (Å) | c (Å) | β (°) | volume per formula unit (Å³) | R–O distance (Å) | energy of formation (eV/atom) |
| --- | --- | --- | --- | --- | --- | --- | --- |
| NaSbO2 | 7.477 | 7.428 | 5.535 | 128.6 | 60.1 | 2.29 | -1.689 |
| KSbO2 | 7.821 | 8.098 | 5.583 | 124.7 | 72.7 | 2.65 | -1.717 |
| RbSbO2 | 7.932 | 8.722 | 5.574 | 123.2 | 80.6 | 2.80 | -1.702 |